Relaxed crystal structures (calculated, machine-learned potential, ±0.05 eV/atom)

### RhB6O6
Space group P1 (No. 1), 13 atoms in the conventional cell
Cell: a = 4.687 Å, b = 4.694 Å, c = 7.133 Å, α = 88.44 °, β = 81.18 °, γ = 85.57 °
B ×1 at 0.7614 0.4645 0.5014
B ×1 at 0.2268 0.4631 0.4983
B ×1 at 0.1410 0.6553 0.0130
B ×1 at 0.9935 0.3376 0.0032
B ×1 at 0.4245 0.9107 0.0083
B ×1 at 0.7417 0.0631 0.0018
Rh ×1 at 0.0389 0.9996 0.1873
O ×1 at 0.5059 0.3667 0.4827
O ×1 at 0.1173 0.7341 0.5555
O ×1 at 0.3874 0.7038 0.8814
O ×1 at 0.0162 0.2970 0.4572
O ×1 at 0.8391 0.2642 0.8619
O ×1 at 0.8064 0.7404 0.5479
Volume 154.6 Å³ per formula unit, formation energy -1.172 eV/atom

### Li3Mg
Space group Pm-3m (No. 221), 4 atoms in the conventional cell
Cell: a = 4.333 Å
Li ×3 at 0.5000 0.5000 0.0000
Mg ×1 at 0.0000 0.0000 0.0000
Volume 81.3 Å³ per formula unit, formation energy -0.021 eV/atom

### Li2La3Ti2Nb2O13
Space group I4/mmm (No. 139), 44 atoms in the conventional cell
Cell: a = 3.941 Å, c = 33.910 Å
Li ×4 at 0.0000 0.5000 0.2500
La ×2 at 0.5000 0.5000 0.5000
La ×4 at 0.0000 0.0000 0.1168
Ti ×4 at 0.5000 0.5000 0.0573
Nb ×4 at 0.5000 0.5000 0.1771
O ×2 at 0.0000 0.0000 0.5000
O ×8 at 0.0000 0.5000 0.0568
O ×4 at 0.5000 0.5000 0.1149
O ×8 at 0.0000 0.5000 0.1668
O ×4 at 0.5000 0.5000 0.2323
Volume 263.4 Å³ per formula unit, formation energy -3.191 eV/atom